HoAl3 polymorphs (computed, from a machine-learned potential, ±7 meV/atom)

a) Pm-3m, 74.6 Å³ per formula unit, energy above the lowest 0 meV/atom
   Ho: 12 Al at 2.98 Å, 6 Ho at 4.21 Å
   Al: 4 Ho at 2.98 Å, 8 Al at 2.98 Å
b) P6_3/mmc, 75.8 Å³ per formula unit, energy above the lowest 13 meV/atom
   Ho: 12 Al at 3.03–3.08 Å, 8 Ho at 4.24–4.62 Å
   Al: 6 Al at 2.76–2.81 Å, 4 Ho at 3.03–3.08 Å
c) R-3m, 74.9 Å³ per formula unit, energy above the lowest 4 meV/atom
   Ho: 12 Al at 2.95–3.02 Å, 6 Ho at 4.18–4.22 Å
   Ho: 12 Al at 2.99–3.01 Å, 7 Ho at 4.18–4.71 Å
   Ho: 12 Al at 3.01–3.03 Å, 8 Ho at 4.22–4.71 Å
   Al: 6 Al at 2.75–2.92 Å, 4 Ho at 3.00–3.03 Å
   Al: 8 Al at 2.90–3.01 Å, 4 Ho at 2.95–3.01 Å
   Al: 6 Al at 2.92–2.98 Å, 4 Ho at 2.97–3.01 Å
d) R-3m, 75.3 Å³ per formula unit, energy above the lowest 6 meV/atom
   Ho: 12 Al at 3.03–3.05 Å, 8 Ho at 4.27–4.60 Å
   Ho: 12 Al at 2.99–3.06 Å, 7 Ho at 4.14–4.60 Å
   Al: 4 Al at 2.87 Å, 4 Ho at 2.99–3.05 Å
   Al: 6 Al at 2.74–2.87 Å, 4 Ho at 2.99–3.06 Å

---

HoAl3B4O12 polymorphs (±13 kJ/mol)

1) C2/c, 178.0 Å³ per formula unit, relative energy 0.3 kJ/mol; a = 7.167 Å, b = 9.273 Å, c = 10.992 Å, β = 103.0 °
   Ho: 12 O at 2.30–3.09 Å
   Al: 6 O at 1.85–1.93 Å
   B: 3 O at 1.36 Å
   O: 1 B at 1.36 Å, 1 to 2 Al at 1.85–1.93 Å, 0 to 2 Ho at 2.30–3.09 Å
2) R32, 177.9 Å³ per formula unit, relative energy 0.0 kJ/mol; a = 9.255 Å, c = 7.193 Å
   Ho: 12 O at 2.31–3.05 Å
   Al: 6 O at 1.85–1.92 Å
   B: 3 O at 1.36 Å
   O: 1 B at 1.36 Å, 1 to 2 Al at 1.85–1.92 Å, 0 to 2 Ho at 2.31–3.05 Å